Polymorphs of Li3TaO4 (calculated, ±5 kJ/mol)

a) C2/c, 73.7 Å³ per formula unit, energy above the lowest 0.0 kJ/mol; a = 8.453 Å, b = 8.459 Å, c = 9.257 Å, β = 117.1 °
   Li: 6 O at 2.03–2.45 Å
   Ta: 6 O at 1.88–2.13 Å
   O: 1 to 2 Ta at 1.88–2.13 Å, 4 to 5 Li at 2.03–2.45 Å

b) P2/c, 73.6 Å³ per formula unit, energy above the lowest 0.5 kJ/mol; a = 5.986 Å, b = 5.963 Å, c = 12.731 Å, β = 103.5 °
   Li: 6 O at 2.03–2.43 Å
   Ta: 6 O at 1.88–2.14 Å
   O: 1 to 2 Ta at 1.88–2.14 Å, 4 to 5 Li at 2.03–2.43 Å

c) I4/mmm, 70.4 Å³ per formula unit, energy above the lowest 46.8 kJ/mol; a = 4.080 Å, c = 8.458 Å
   Li: 6 O at 2.04–2.32 Å
   Ta: 6 O at 1.91–2.04 Å
   O: 4 to 5 Li at 2.04–2.32 Å, 1 to 2 Ta at 1.91–2.04 Å